## Crystal structures (calculated, ±4 kJ/mol per atom)

### KNp2Se6
Space group Immm (No. 71), 18 atoms in the conventional cell
Cell: a = 4.067 Å, b = 5.429 Å, c = 21.645 Å
K ×2 at 0.5000 0.5000 0.5000; neighbours 8 Se at 3.34 Å
Np ×4 at 0.5000 0.0000 0.6793; neighbours 8 Se at 2.87–2.92 Å
Se ×4 at 0.0000 0.0000 0.7731; neighbours 4 Np at 2.87–2.90 Å
Se ×8 at 0.0000 0.2441 0.6044; neighbours 2 Se at 2.65–2.78 Å, 2 Np at 2.92 Å, 2 K at 3.34 Å
Volume 238.9 Å³ per formula unit, formation energy -1181 kJ/mol

### Li2CoCr3O8
Space group C2/m (No. 12), 28 atoms in the conventional cell
Cell: a = 9.817 Å, b = 5.700 Å, c = 5.812 Å, β = 124.65 °
Li ×4 at 0.2500 0.2500 0.0000; neighbours 6 O at 2.12 Å
Cr ×4 at 0.2500 0.2500 0.5000; neighbours 6 O at 1.94–1.96 Å
Cr ×2 at 0.0000 0.5000 0.5000; neighbours 6 O at 1.90 Å
Co ×2 at 0.5000 0.5000 0.5000; neighbours 6 O at 1.90 Å
O ×4 at 0.7352 0.5000 0.7147; neighbours 1 Co at 1.90 Å, 2 Cr at 1.95 Å, 2 Li at 2.13 Å
O ×8 at 0.9895 0.7499 0.7063; neighbours 2 Cr at 1.90–1.94 Å, 1 Co at 1.90 Å, 1 Li at 2.12 Å
O ×4 at 0.2369 0.5000 0.7179; neighbours 3 Cr at 1.91–1.96 Å, 2 Li at 2.12 Å
Volume 133.8 Å³ per formula unit, formation energy -2686 kJ/mol

### Na2Y4Ta4Si5S7O48
Space group P1 (No. 1), 210 atoms in the conventional cell
Cell: a = 8.798 Å, b = 15.100 Å, c = 23.271 Å, α = 90.21 °, β = 90.25 °, γ = 90.34 °
Na: neighbours 4 to 6 O at 2.22–3.01 Å
Y: neighbours 6 to 7 O at 2.04–3.05 Å
Ta: neighbours 6 O at 1.82–2.24 Å
Si: neighbours 4 O at 1.55–1.74 Å
S: neighbours 4 O at 1.43–1.51 Å
O: neighbours 0 to 1 Si at 1.55–1.74 Å, 0 to 2 Y at 2.04–3.05 Å, 0 to 1 Na at 2.22–3.01 Å, 0 to 1 Ta at 1.82–2.24 Å, 0 to 1 S at 1.43–1.51 Å
Volume 1030.5 Å³ per formula unit, formation energy -17371 kJ/mol

### CaThI6
Space group P-31c (No. 163), 16 atoms in the conventional cell
Cell: a = 7.500 Å, c = 13.904 Å
Ca ×2 at 0.6667 0.3333 0.7500; neighbours 6 I at 3.12 Å
Th ×2 at 0.0000 0.0000 0.5000; neighbours 6 I at 3.05 Å
I ×12 at 0.6572 0.9843 0.6243; neighbours 1 Th at 3.05 Å, 1 Ca at 3.12 Å
Volume 338.7 Å³ per formula unit, formation energy -1165 kJ/mol

### Ca2Ta10Si9S9O72
Space group P1 (No. 1), 102 atoms in the conventional cell
Cell: a = 8.719 Å, b = 8.748 Å, c = 22.089 Å, α = 89.26 °, β = 89.55 °, γ = 60.38 °
Ca: neighbours 6 O at 2.13–2.43 Å
Ta: neighbours 6 O at 1.80–2.23 Å
Si: neighbours 4 O at 1.54–1.72 Å
S: neighbours 4 O at 1.42–1.54 Å
O: neighbours 0 to 1 S at 1.42–1.54 Å, 0 to 1 Ta at 1.80–2.23 Å, 0 to 1 Si at 1.54–1.72 Å, 0 to 1 Ca at 2.13–2.43 Å
Volume 1464.5 Å³ per formula unit, formation energy -24913 kJ/mol

### LiFeP2O7
Space group P2_1/c (No. 14), 44 atoms in the conventional cell
Cell: a = 6.870 Å, b = 8.167 Å, c = 8.918 Å, β = 114.62 °
Li ×4 at 0.2183 0.0533 0.0924; neighbours 5 O at 1.91–2.26 Å
Fe ×4 at 0.7524 0.5726 0.8754; neighbours 6 O at 1.92–2.10 Å
P ×4 at 0.0399 0.7664 0.7271; neighbours 4 O at 1.48–1.59 Å
P ×4 at 0.5412 0.2357 0.9719; neighbours 4 O at 1.51–1.58 Å
O ×4 at 0.1220 0.2569 0.6976; neighbours 1 P at 1.52 Å, 1 Fe at 1.98 Å, 1 Li at 2.06 Å
O ×4 at 0.4066 0.8946 0.5886; neighbours 1 P at 1.51 Å, 1 Fe at 1.92 Å
O ×4 at 0.6299 0.7470 0.9630; neighbours 1 P at 1.52 Å, 1 Fe at 1.97 Å, 1 Li at 2.10 Å
O ×4 at 0.5059 0.5955 0.6503; neighbours 1 P at 1.52 Å, 1 Fe at 2.03 Å, 1 Li at 2.19 Å
O ×4 at 0.7465 0.3268 0.6243; neighbours 2 P at 1.58 Å
O ×4 at 0.9351 0.1143 0.8536; neighbours 1 P at 1.48 Å, 2 Li at 1.91–2.26 Å
O ×4 at 0.9988 0.4183 0.8860; neighbours 1 P at 1.55 Å, 2 Fe at 2.08–2.10 Å
Volume 113.7 Å³ per formula unit, formation energy -2543 kJ/mol

---

## Crystal structure (±0.03 eV per atom)

### KCr2S4
Space group P-1 (No. 2), 7 atoms in the conventional cell
Cell: a = 3.488 Å, b = 5.750 Å, c = 8.002 Å, α = 72.94 °, β = 77.94 °, γ = 87.87 °
K ×1 at 0.5000 0.5000 0.0000; neighbours 6 S at 3.10–3.23 Å
Cr ×2 at 0.7258 0.7702 0.4934; neighbours 6 S at 2.34–2.41 Å
S ×2 at 0.3110 0.9890 0.3115; neighbours 3 Cr at 2.34–2.40 Å, 1 K at 3.23 Å
S ×2 at 0.8382 0.4769 0.3333; neighbours 3 Cr at 2.38–2.41 Å, 2 K at 3.10 Å
Volume 150.0 Å³ per formula unit, formation energy -6.75 eV per formula unit